# Crystal structures (calculated, ±5 kJ/mol per atom)

### MgLu2ZrO6
Space group Fm-3m (No. 225), 40 atoms in the conventional cell
Cell: a = 7.822 Å
Lu ×8; neighbours 12 O at 2.77 Å
Mg ×4; neighbours 6 O at 1.91 Å
Zr ×4; neighbours 6 O at 2.00 Å
O ×24; neighbours 1 Mg at 1.91 Å, 1 Zr at 2.00 Å, 4 Lu at 2.77 Å
Volume 119.6 Å³ per formula unit, formation energy -3004 kJ/mol
Same arrangement of atoms: Sr2CoFeO6, K2NaSbCl6, Ba2FeReO6, Cs2RbBiCl6

### LiCoAs
Space group P4/nmm (No. 129), 6 atoms in the conventional cell
Cell: a = 3.734 Å, c = 6.130 Å
Li ×2; neighbours 5 As at 2.63–2.72 Å, 4 Co at 2.79 Å
Co ×2; neighbours 4 As at 2.35 Å, 4 Co at 2.64 Å, 4 Li at 2.79 Å
As ×2; neighbours 4 Co at 2.35 Å, 5 Li at 2.63–2.72 Å
Volume 42.7 Å³ per formula unit, formation energy -155 kJ/mol

### K3Pr2N9O27
Space group P4_332 (No. 212), 164 atoms in the conventional cell
Cell: a = 13.417 Å
K ×12; neighbours 10 O at 2.77–3.11 Å
Pr ×8; neighbours 12 O at 2.55–2.72 Å
N ×12; neighbours 3 O at 1.24–1.28 Å
N ×24; neighbours 3 O at 1.23–1.26 Å
O ×24; neighbours 1 N at 1.26 Å, 1 Pr at 2.55 Å, 1 K at 3.11 Å
O ×12; neighbours 1 N at 1.28 Å, 2 Pr at 2.61 Å
O ×24; neighbours 1 N at 1.23 Å, 2 K at 2.77–2.87 Å
O ×24; neighbours 1 N at 1.24 Å, 1 Pr at 2.72 Å, 1 K at 2.92 Å
O ×24; neighbours 1 N at 1.26 Å, 1 Pr at 2.56 Å, 1 K at 2.88 Å
Volume 603.9 Å³ per formula unit, formation energy -4163 kJ/mol
Same arrangement of atoms: Rb3Pr2N9O27, Rb3Nd2N9O27, K3Nd2N9O27, K3Bi2N9O27

### NaFeTiO4
Space group Pmc2_1 (No. 26), 28 atoms in the conventional cell
Cell: a = 2.950 Å, b = 10.662 Å, c = 9.136 Å
Na ×2; neighbours 8 O at 2.37–2.58 Å
Na ×2; neighbours 8 O at 2.37–2.57 Å
Ti ×2; neighbours 6 O at 1.96 Å
Ti ×2; neighbours 6 O at 1.91–1.99 Å
Fe ×2; neighbours 6 O at 1.99–2.09 Å
Fe ×2; neighbours 6 O at 2.01–2.04 Å
O ×2; neighbours 2 Ti at 1.96 Å, 1 Fe at 2.04 Å, 2 Na at 2.53–2.57 Å
O ×2; neighbours 1 Ti at 1.97 Å, 2 Fe at 1.99 Å, 2 Na at 2.49–2.54 Å
O ×2; neighbours 2 Ti at 1.99 Å, 1 Fe at 2.05 Å, 2 Na at 2.57 Å
O ×2; neighbours 1 Ti at 1.97 Å, 2 Fe at 2.01 Å, 2 Na at 2.58 Å
O ×2; neighbours 2 Ti at 1.97 Å, 1 Fe at 2.09 Å, 2 Na at 2.37 Å
O ×2; neighbours 1 Ti at 1.96 Å, 2 Fe at 2.01 Å, 2 Na at 2.37 Å
O ×2; neighbours 2 Ti at 1.97 Å, 1 Fe at 2.03 Å, 2 Na at 2.38 Å
O ×2; neighbours 1 Ti at 1.91 Å, 2 Fe at 2.03 Å, 2 Na at 2.38 Å
Volume 71.8 Å³ per formula unit, formation energy -1671 kJ/mol

# Crystal structures (±0.05 eV per atom)

CaPb2Al2H4O4F6
Space group P-1 (No. 2), 19 atoms in the conventional cell
Cell: a = 5.029 Å, b = 7.858 Å, c = 7.860 Å, α = 118.88 °, β = 99.13 °, γ = 94.72 °
Ca ×1 at 0.0000 0.5000 0.0000
Al ×2 at 0.5304 0.8032 0.3545
H ×2 at 0.1462 0.8705 0.5398
H ×2 at 0.1065 0.8622 0.2346
Pb ×2 at 0.2982 0.0986 0.1237
O ×2 at 0.3293 0.9281 0.5497
O ×2 at 0.2500 0.8218 0.1625
F ×2 at 0.7307 0.7126 0.1701
F ×2 at 0.7898 0.7891 0.5308
F ×2 at 0.3349 0.5615 0.2620
Volume 264.0 Å³ per formula unit, formation energy -46.13 eV per formula unit

Li7VN4
Space group P-43n (No. 218), 96 atoms in the conventional cell
Cell: a = 9.531 Å
Li ×24 at 0.0153 0.2369 0.2505
Li ×6 at 0.0000 0.7500 0.5000
Li ×8 at 0.2350 0.7650 0.2350
Li ×6 at 0.5000 0.0000 0.5000
Li ×12 at 0.7353 0.0000 0.0000
V ×6 at 0.2500 0.0000 0.5000
V ×2 at 0.0000 0.0000 0.0000
N ×24 at 0.1161 0.3914 0.1417
N ×8 at 0.3893 0.3893 0.3893
Volume 108.2 Å³ per formula unit, formation energy -9.85 eV per formula unit
Same arrangement of atoms: Li7PN4, Li7RuN4

KHgC2N2I
Space group Cmcm (No. 63), 28 atoms in the conventional cell
Cell: a = 4.346 Å, b = 16.070 Å, c = 9.583 Å
K ×4 at 0.0000 0.2643 0.7500
Hg ×4 at 0.0000 0.5000 0.0000
C ×8 at 0.0000 0.3777 0.0574
I ×4 at 0.0000 0.0530 0.2500
N ×8 at 0.0000 0.3076 0.0873
Volume 167.3 Å³ per formula unit, formation energy -1.00 eV per formula unit

Tl3PbCl5
Space group P2_12_12_1 (No. 19), 36 atoms in the conventional cell
Cell: a = 8.160 Å, b = 8.563 Å, c = 14.631 Å
Tl ×4 at 0.5653 0.5879 0.7122
Tl ×4 at 0.5885 0.6671 0.0196
Tl ×4 at 0.2739 0.7068 0.5521
Pb ×4 at 0.4275 0.5393 0.2951
Cl ×4 at 0.5751 0.4986 0.4829
Cl ×4 at 0.1101 0.5546 0.3878
Cl ×4 at 0.2495 0.6586 0.1528
Cl ×4 at 0.9179 0.6508 0.6340
Cl ×4 at 0.7218 0.7087 0.2267
Volume 255.6 Å³ per formula unit, formation energy -10.14 eV per formula unit